## Crystal structures (calculated, machine-learned potential, ±0.03 eV/atom)

### AgPbBrO
Space group P4/nmm (No. 129), 8 atoms in the conventional cell, origin choice 2
Cell: a = 3.914 Å, c = 13.567 Å
Ag ×2 at 0.2500 0.2500 0.4148; neighbours 5 Br at 2.80 Å
Pb ×2 at 0.7500 0.7500 0.0887; neighbours 4 O at 2.30 Å
Br ×2 at 0.7500 0.7500 0.3786; neighbours 5 Ag at 2.80 Å
O ×2 at 0.7500 0.2500 0.0000; neighbours 4 Pb at 2.30 Å
Volume 103.9 Å³ per formula unit, formation energy -0.737 eV/atom

### RbRuO3
Space group Pm-3m (No. 221), 5 atoms in the conventional cell
Cell: a = 3.915 Å
Rb ×1 at 0.5000 0.5000 0.5000; neighbours 12 O at 2.77 Å
Ru ×1 at 0.0000 0.0000 0.0000; neighbours 6 O at 1.96 Å
O ×3 at 0.0000 0.0000 0.5000; neighbours 2 Ru at 1.96 Å, 4 Rb at 2.77 Å
Volume 60.0 Å³ per formula unit, formation energy -1.126 eV/atom
Same arrangement of atoms: RbSeBr3, BaInO3, PrAlO3, CsPbCl3

### Na2RuO3
Space group C2/m (No. 12), 24 atoms in the conventional cell
Cell: a = 5.341 Å, b = 9.367 Å, c = 5.584 Å, β = 108.87 °
Na ×4 at 0.0000 0.6586 0.0000; neighbours 6 O at 2.28–2.49 Å
Na ×2 at 0.0000 0.0000 0.0000; neighbours 6 O at 2.23–2.42 Å
Na ×2 at 0.5000 0.0000 0.5000; neighbours 6 O at 2.25–2.26 Å
Ru ×4 at 0.5000 0.6652 0.5000; neighbours 6 O at 1.98–2.07 Å
O ×8 at 0.7380 0.6815 0.2944; neighbours 2 Ru at 1.98–2.07 Å, 4 Na at 2.26–2.49 Å
O ×4 at 0.2950 0.5000 0.2902; neighbours 2 Ru at 2.03 Å, 4 Na at 2.23–2.38 Å
Volume 66.1 Å³ per formula unit, formation energy -1.473 eV/atom

### In2VO5
Space group Pna2_1 (No. 33), 32 atoms in the conventional cell
Cell: a = 7.216 Å, b = 14.815 Å, c = 3.445 Å
V ×4 at 0.1083 0.0770 0.2261; neighbours 6 O at 1.73–2.23 Å
In ×4 at 0.0997 0.4164 0.2526; neighbours 7 O at 2.17–2.95 Å
In ×4 at 0.1705 0.7609 0.2544; neighbours 6 O at 2.10–2.23 Å
O ×4 at 0.9323 0.9533 0.2498; neighbours 3 V at 1.73–2.23 Å
O ×4 at 0.2395 0.1782 0.2595; neighbours 1 V at 1.78 Å, 3 In at 2.20–2.95 Å
O ×4 at 0.8721 0.1498 0.2517; neighbours 1 V at 2.02 Å, 3 In at 2.19 Å
O ×4 at 0.5615 0.1757 0.7538; neighbours 4 In at 2.10–2.22 Å
O ×4 at 0.3451 0.0055 0.2521; neighbours 1 V at 2.01 Å, 3 In at 2.17–2.21 Å
Volume 92.1 Å³ per formula unit, formation energy -2.135 eV/atom

* * *

## Crystal structures (±0.05 eV per atom)

### RbLiMoO4
Space group Cc (No. 9), 28 atoms in the conventional cell
Cell: a = 9.632 Å, b = 5.626 Å, c = 9.972 Å, β = 111.28 °
Rb ×4 at 0.7551 0.7172 0.5013; neighbours 8 O at 2.88–3.25 Å
Li ×4 at 0.8741 0.7404 0.8720; neighbours 4 O at 1.90–1.92 Å
Mo ×4 at 0.4991 0.2495 0.2482; neighbours 4 O at 1.76 Å
O ×4 at 0.4576 0.4520 0.7737; neighbours 1 Mo at 1.77 Å, 1 Li at 1.90 Å, 2 Rb at 3.01–3.09 Å
O ×4 at 0.4927 0.2078 0.0708; neighbours 1 Mo at 1.76 Å, 1 Li at 1.90 Å, 2 Rb at 2.88–3.21 Å
O ×4 at 0.8668 0.4391 0.7783; neighbours 1 Mo at 1.77 Å, 1 Li at 1.92 Å, 2 Rb at 2.93–3.01 Å
O ×4 at 0.6794 0.1829 0.3707; neighbours 1 Mo at 1.76 Å, 1 Li at 1.92 Å, 2 Rb at 2.90–3.25 Å
Volume 125.9 Å³ per formula unit, formation energy -15.80 eV per formula unit

### As2O3
Space group P4_2/n (No. 86), 20 atoms in the conventional cell, origin choice 2
Cell: a = 6.863 Å, c = 7.381 Å
As ×8 at 0.0200 0.7096 0.8721; neighbours 3 O at 1.78–1.79 Å
O ×8 at 0.9382 0.5942 0.6675; neighbours 2 As at 1.78–1.79 Å
O ×4 at 0.2500 0.7500 0.2667; neighbours 2 As at 1.78 Å
Volume 86.9 Å³ per formula unit, formation energy -6.67 eV per formula unit

### Li4Mn3Cr3Te2O16
Space group Cm (No. 8), 56 atoms in the conventional cell
Cell: a = 10.189 Å, b = 5.853 Å, c = 9.838 Å, β = 90.26 °
Li ×2 at 0.8243 0.5000 0.0988; neighbours 4 O at 1.91–2.15 Å
Li ×2 at 0.9899 0.0000 0.0128; neighbours 4 O at 1.89–2.01 Å
Li ×2 at 0.5054 0.5000 0.5109; neighbours 4 O at 1.75–2.00 Å
Li ×2 at 0.6704 0.0000 0.5899; neighbours 4 O at 1.96–1.97 Å
Mn ×2 at 0.6717 0.5000 0.7858; neighbours 6 O at 1.86–2.16 Å
Mn ×4 at 0.5824 0.7558 0.2907; neighbours 6 O at 1.90–2.20 Å
Cr ×4 at 0.9195 0.2491 0.7792; neighbours 6 O at 1.89–2.08 Å
Cr ×2 at 0.8230 0.0000 0.2914; neighbours 6 O at 1.94–2.13 Å
Te ×2 at 0.8373 0.5000 0.5167; neighbours 6 O at 1.88–1.97 Å
Te ×2 at 0.6526 0.0000 0.0099; neighbours 6 O at 1.94–2.40 Å
O ×4 at 0.9177 0.2548 0.4104; neighbours 1 Te at 1.96 Å, 1 Li at 2.00 Å, 1 Mn at 2.05 Å, 1 Cr at 2.13 Å
O ×2 at 0.9852 0.5000 0.6464; neighbours 1 Li at 1.97 Å, 1 Te at 1.97 Å, 2 Cr at 2.08 Å
O ×2 at 0.8309 0.5000 0.8801; neighbours 1 Mn at 1.86 Å, 2 Cr at 1.99 Å, 1 Li at 2.15 Å
O ×2 at 0.5136 0.5000 0.6888; neighbours 1 Li at 1.75 Å, 1 Mn at 1.87 Å, 2 Cr at 1.96 Å
O ×2 at 0.9991 0.0000 0.2052; neighbours 1 Li at 1.89 Å, 2 Mn at 1.91 Å, 1 Cr at 1.99 Å
O ×4 at 0.7701 0.2737 0.6453; neighbours 1 Te at 1.96 Å, 1 Li at 1.97 Å, 1 Cr at 2.01 Å, 1 Mn at 2.16 Å
O ×2 at 0.8501 0.0000 0.8787; neighbours 2 Cr at 1.89 Å, 1 Li at 1.94 Å, 1 Te at 2.40 Å
O ×2 at 0.6755 0.5000 0.4245; neighbours 1 Te at 1.88 Å, 1 Li at 1.93 Å, 2 Mn at 2.20 Å
O ×4 at 0.7375 0.7646 0.1846; neighbours 1 Mn at 1.90 Å, 1 Cr at 1.94 Å, 1 Li at 1.98 Å, 1 Te at 2.36 Å
O ×2 at 0.6576 0.0000 0.3915; neighbours 2 Mn at 1.90 Å, 1 Li at 1.96 Å, 1 Cr at 1.96 Å
O ×4 at 0.5756 0.7461 0.9011; neighbours 1 Cr at 1.99 Å, 1 Te at 1.99 Å, 1 Li at 2.01 Å, 1 Mn at 2.08 Å
O ×2 at 0.5085 0.0000 0.1382; neighbours 1 Li at 1.91 Å, 1 Te at 1.94 Å, 2 Mn at 2.20 Å
Volume 293.4 Å³ per formula unit, formation energy -55.79 eV per formula unit

### PrPdCu4
Space group P-6m2 (No. 187), 6 atoms in the conventional cell
Cell: a = 5.117 Å, c = 4.190 Å
Pr ×1 at 0.0000 0.0000 0.0000; neighbours 15 Cu at 2.95–3.31 Å, 3 Pd at 2.95 Å, 2 Pr at 4.19 Å
Cu ×1 at 0.6667 0.3333 0.0000; neighbours 6 Cu at 2.55 Å, 3 Pd at 2.95 Å, 3 Pr at 2.95 Å
Cu ×3 at 0.9943 0.4972 0.5000; neighbours 6 Cu at 2.52–2.60 Å, 2 Pd at 2.58 Å, 4 Pr at 3.31 Å
Pd ×1 at 0.3333 0.6667 0.0000; neighbours 9 Cu at 2.58–2.95 Å, 3 Pr at 2.95 Å
Volume 95.0 Å³ per formula unit, formation energy -1.83 eV per formula unit
Same arrangement of atoms: YCo4Al, YbCu4Al, DyFeNi4, CeRhPt4

### CdTeO3
Space group P2_1/c (No. 14), 40 atoms in the conventional cell
Cell: a = 7.749 Å, b = 11.238 Å, c = 7.391 Å, β = 113.61 °
Cd ×4 at 0.7304 0.0077 0.1925; neighbours 6 O at 2.19–2.45 Å
Cd ×4 at 0.9952 0.2332 0.5232; neighbours 6 O at 2.28–2.34 Å
Te ×4 at 0.4947 0.2553 0.3762; neighbours 3 O at 1.86–1.90 Å
Te ×4 at 0.1669 0.0011 0.2600; neighbours 3 O at 1.87–1.91 Å
O ×4 at 0.8047 0.0756 0.5052; neighbours 1 Te at 1.87 Å, 2 Cd at 2.28 Å
O ×4 at 0.4878 0.3737 0.5568; neighbours 1 Te at 1.90 Å, 2 Cd at 2.19–2.45 Å
O ×4 at 0.3002 0.1690 0.6658; neighbours 1 Te at 1.88 Å, 2 Cd at 2.29–2.30 Å
O ×4 at 0.0053 0.3703 0.7607; neighbours 1 Te at 1.91 Å, 3 Cd at 2.29–2.41 Å
O ×4 at 0.0482 0.4107 0.3874; neighbours 1 Te at 1.88 Å, 2 Cd at 2.30–2.34 Å
O ×4 at 0.7004 0.3183 0.3391; neighbours 1 Te at 1.86 Å, 1 Cd at 2.34 Å
Volume 73.7 Å³ per formula unit, formation energy -6.59 eV per formula unit

### KAlS2O8
Space group P-3 (No. 147), 12 atoms in the conventional cell
Cell: a = 4.692 Å, c = 7.887 Å
K ×1 at 0.0000 0.0000 0.0000; neighbours 12 O at 2.85–3.20 Å
Al ×1 at 0.0000 0.0000 0.5000; neighbours 6 O at 1.87 Å
S ×2 at 0.6667 0.3333 0.7049; neighbours 4 O at 1.44–1.48 Å
O ×6 at 0.7171 0.6512 0.6414; neighbours 1 S at 1.48 Å, 1 Al at 1.87 Å, 1 K at 3.20 Å
O ×2 at 0.6667 0.3333 0.8876; neighbours 1 S at 1.44 Å, 3 K at 2.85 Å
Volume 150.4 Å³ per formula unit, formation energy -26.22 eV per formula unit

### BaEuBiSnO6
Space group P2/c (No. 13), 40 atoms in the conventional cell
Cell: a = 8.388 Å, b = 8.362 Å, c = 11.911 Å, β = 134.51 °
Ba ×2 at 0.5000 0.7670 0.7500; neighbours 10 O at 2.62–3.22 Å
Ba ×2 at 0.5000 0.7311 0.2500; neighbours 10 O at 2.61–3.14 Å
Eu ×2 at 0.0000 0.3167 0.2500; neighbours 8 O at 2.31–3.12 Å
Eu ×2 at 0.0000 0.2221 0.7500; neighbours 6 O at 2.29–2.54 Å
Sn ×2 at 0.0000 0.0000 0.0000; neighbours 6 O at 2.07–2.09 Å
Sn ×2 at 0.5000 0.5000 0.0000; neighbours 6 O at 2.03–2.14 Å
Bi ×2 at 0.0000 0.5000 0.5000; neighbours 6 O at 2.29–2.38 Å
Bi ×2 at 0.5000 0.0000 0.5000; neighbours 6 O at 2.33 Å
O ×4 at 0.7882 0.9236 0.0225; neighbours 1 Sn at 2.07 Å, 1 Eu at 2.29 Å, 1 Bi at 2.33 Å, 1 Ba at 2.66 Å
O ×4 at 0.6801 0.5250 0.9457; neighbours 1 Sn at 2.03 Å, 1 Bi at 2.29 Å, 2 Ba at 2.62–2.71 Å, 1 Eu at 3.12 Å
O ×4 at 0.9961 0.7679 0.9325; neighbours 1 Sn at 2.09 Å, 1 Eu at 2.31 Å, 1 Bi at 2.37 Å, 2 Ba at 3.06–3.14 Å
O ×4 at 0.6126 0.7329 0.5606; neighbours 1 Sn at 2.06 Å, 1 Bi at 2.33 Å, 1 Eu at 2.35 Å, 2 Ba at 3.01–3.11 Å
O ×4 at 0.7548 0.0687 0.7661; neighbours 1 Sn at 2.07 Å, 1 Bi at 2.33 Å, 1 Eu at 2.54 Å, 2 Ba at 2.61–3.22 Å
O ×4 at 0.8063 0.4425 0.7343; neighbours 1 Sn at 2.14 Å, 2 Eu at 2.38–2.51 Å, 1 Bi at 2.38 Å, 1 Ba at 3.07 Å
Volume 148.9 Å³ per formula unit, formation energy -23.55 eV per formula unit

### XeHAsTeNF11
Space group P-1 (No. 2), 32 atoms in the conventional cell
Cell: a = 5.412 Å, b = 7.101 Å, c = 12.296 Å, α = 87.39 °, β = 83.76 °, γ = 85.14 °
Te ×2 at 0.2745 0.2542 0.4014; neighbours 5 F at 1.81–1.84 Å, 1 N at 2.01 Å
As ×2 at 0.1136 0.2413 0.8467; neighbours 6 F at 1.71–1.77 Å
H ×2 at 0.4742 0.4895 0.2641; neighbours 1 N at 1.03 Å
Xe ×2 at 0.3933 0.2646 0.1229; neighbours 1 N at 2.05 Å
N ×2 at 0.4928 0.3437 0.2695; neighbours 1 H at 1.03 Å, 1 Te at 2.01 Å, 1 Xe at 2.05 Å
F ×2 at 0.0933 0.1730 0.5248; neighbours 1 Te at 1.81 Å
F ×2 at 0.9827 0.3170 0.3402; neighbours 1 Te at 1.84 Å
F ×2 at 0.2641 0.4911 0.4561; neighbours 1 Te at 1.83 Å
F ×2 at 0.2911 0.0201 0.3435; neighbours 1 Te at 1.83 Å
F ×2 at 0.5571 0.1871 0.4673; neighbours 1 Te at 1.83 Å
F ×2 at 0.3379 0.2799 0.7397; neighbours 1 As at 1.72 Å
F ×2 at 0.0980 0.0158 0.8064; neighbours 1 As at 1.71 Å
F ×2 at 0.8997 0.2050 0.9578; neighbours 1 As at 1.72 Å
F ×2 at 0.8797 0.3293 0.7706; neighbours 1 As at 1.71 Å
F ×2 at 0.1469 0.4650 0.8908; neighbours 1 As at 1.73 Å
F ×2 at 0.3516 0.1567 0.9284; neighbours 1 As at 1.77 Å
Volume 233.9 Å³ per formula unit, formation energy -25.42 eV per formula unit